Crystal structures of RbMg14WO16 (computed, machine-learned potential, ±7 meV/atom)

A) Pmmm, 325.0 Å³ per formula unit, energy above the lowest 12 meV/atom; a = 4.374 Å, b = 8.547 Å, c = 8.695 Å
   Rb: 14 O at 2.19–3.76 Å
   Mg: 6 O at 1.87–2.25 Å
   W: 6 O at 2.00–2.19 Å
   O: 4 to 6 Mg at 1.87–2.25 Å, 0 to 2 Rb at 2.19–3.76 Å, 0 to 2 W at 2.00–2.19 Å
B) Pmm2, 323.5 Å³ per formula unit, energy above the lowest 0 meV/atom; a = 4.269 Å, b = 8.564 Å, c = 8.848 Å
   Rb: 10 O at 2.25–3.56 Å
   Mg: 5 to 6 O at 1.88–2.35 Å
   W: 6 O at 2.11–2.17 Å
   O: 3 to 6 Mg at 1.88–2.35 Å, 0 to 2 Rb at 2.25–3.56 Å, 0 to 2 W at 2.11–2.17 Å